## Relaxed crystal structure (calculated, ±3 kJ/mol per atom)

### MgSm2Se4
Space group I-42d (No. 122), 28 atoms in the conventional cell
Cell: a = 8.523 Å, c = 8.993 Å
Sm ×8; neighbours 8 Se at 2.85–3.19 Å
Mg ×4; neighbours 4 Se at 2.72 Å
Se ×16; neighbours 1 Mg at 2.72 Å, 4 Sm at 2.85–3.19 Å
Volume 163.3 Å³ per formula unit, formation energy -1292 kJ/mol